# Crystal structures of SrNiNdO4 (calculated, from a machine-learned potential, ±1.1 kcal/mol)

A) I4mm, 86.7 Å³ per formula unit, energy above the lowest 0.0 kcal/mol
   Sr: 9 O at 2.40–2.70 Å
   Nd: 9 O at 2.30–2.69 Å
   Ni: 6 O at 1.89–2.05 Å
   O: 1 Ni at 1.99 Å, 1 Sr at 2.40 Å, 4 Nd at 2.69 Å
   O: 1 Ni at 2.05 Å, 1 Nd at 2.30 Å, 4 Sr at 2.70 Å
   O: 2 Ni at 1.89 Å, 2 Nd at 2.46 Å, 2 Sr at 2.61 Å
B) Cmcm, 86.6 Å³ per formula unit, energy above the lowest 2.2 kcal/mol
   Sr: 9 O at 2.39–2.69 Å
   Nd: 9 O at 2.33–2.72 Å
   Ni: 6 O at 1.89–2.10 Å
   O: 1 Ni at 2.10 Å, 3 Nd at 2.33–2.72 Å, 2 Sr at 2.69 Å
   O: 1 Ni at 1.93 Å, 3 Sr at 2.39–2.68 Å, 2 Nd at 2.68 Å
   O: 2 Ni at 1.89 Å, 2 Nd at 2.49 Å, 2 Sr at 2.57 Å

---

# Crystal structures of SrNiSmO4 (±5 kJ/mol)

a) I4mm, 85.6 Å³ per formula unit, relative energy 0.0 kJ/mol; a = 3.764 Å, c = 12.085 Å
   Sr (0.500, 0.500, 0.859): 9 O at 2.38–2.69 Å
   Sm (0.000, 0.000, 0.638): 9 O at 2.28–2.68 Å
   Ni (0.000, 0.000, 0.997): 6 O at 1.89–2.06 Å
   O (0.500, 0.500, 0.661): 1 Ni at 1.98 Å, 1 Sr at 2.38 Å, 4 Sm at 2.68 Å
   O (0.000, 0.000, 0.826): 1 Ni at 2.06 Å, 1 Sm at 2.28 Å, 4 Sr at 2.69 Å
   O (0.000, 0.500, 0.509): 2 Ni at 1.89 Å, 2 Sm at 2.44 Å, 2 Sr at 2.62 Å

b) Cmcm, 85.5 Å³ per formula unit, relative energy 12.5 kJ/mol; a = 5.311 Å, b = 12.053 Å, c = 5.343 Å
   Sr (0.500, 0.895, 0.750): 9 O at 2.37–2.68 Å
   Sm (0.000, 0.883, 0.250): 9 O at 2.30–2.72 Å
   Ni (0.000, 0.751, 0.750): 6 O at 1.88–2.10 Å
   O (0.500, 0.574, 0.250): 1 Ni at 2.10 Å, 3 Sm at 2.30–2.72 Å, 2 Sr at 2.68 Å
   O (0.000, 0.591, 0.750): 1 Ni at 1.92 Å, 3 Sr at 2.37–2.68 Å, 2 Sm at 2.67 Å
   O (0.250, 0.750, 0.500): 2 Ni at 1.88 Å, 2 Sm at 2.48 Å, 2 Sr at 2.57 Å

---

# Crystal structures of SrO (±7 meV/atom)

A) Pm-3m, 29.4 Å³ per formula unit, relative energy 382 meV/atom; a = 3.087 Å
   Sr (0.500, 0.500, 0.500): 8 O at 2.67 Å
   O (0.000, 0.000, 0.000): 8 Sr at 2.67 Å
B) P6_3/mmc, 40.2 Å³ per formula unit, relative energy 99 meV/atom; a = 4.256 Å, c = 5.123 Å
   Sr (0.333, 0.667, 0.750): 5 O at 2.46–2.56 Å
   O (0.333, 0.667, 0.250): 5 Sr at 2.46–2.56 Å
C) Fm-3m, 33.9 Å³ per formula unit, relative energy 0 meV/atom; a = 5.139 Å
   Sr (0.000, 0.000, 0.000): 6 O at 2.57 Å
   O (0.000, 0.000, 0.500): 6 Sr at 2.57 Å
D) P6_3/mmc, 33.4 Å³ per formula unit, relative energy 99 meV/atom; a = 3.533 Å, c = 6.187 Å
   Sr (0.333, 0.667, 0.250): 6 O at 2.56 Å
   O (0.000, 0.000, 0.000): 6 Sr at 2.56 Å

---

# Crystal structures of SrO10

A) P-1, 190.3 Å³ per formula unit, relative energy 0 meV/atom; a = 4.249 Å, b = 7.125 Å, c = 7.386 Å, α = 61.2 °, β = 76.3 °, γ = 82.0 °
   Sr: 12 O at 2.51–3.30 Å
   O: 1 O at 1.20–1.34 Å, 0 to 2 Sr at 2.51–3.30 Å

B) Pm, 156.9 Å³ per formula unit, relative energy 120 meV/atom; a = 6.024 Å, b = 8.629 Å, c = 6.039 Å, β = 90.4 °
   Sr: 8 O at 2.50–2.73 Å
   O: 1 O at 1.20–1.28 Å, 0 to 1 Sr at 2.50–2.73 Å

C) P-4m2, 182.9 Å³ per formula unit, relative energy 123 meV/atom; a = 5.604 Å, c = 5.824 Å
   Sr: 8 O at 2.40–2.96 Å
   O: 1 O at 1.21–1.30 Å, 0 to 1 Sr at 2.40–2.96 Å

D) P1, 153.6 Å³ per formula unit, relative energy 329 meV/atom; a = 3.848 Å, b = 3.971 Å, c = 10.294 Å, α = 84.5 °, β = 85.0 °, γ = 79.7 °
   Sr: 14 O at 2.57–3.16 Å
   O: 1 to 2 O at 1.21–1.47 Å, 0 to 3 Sr at 2.57–3.16 Å

---

# Crystal structures of SrO2 (±1.9 kJ/mol)

1) Immm, 45.1 Å³ per formula unit, relative energy 2.1 kJ/mol; a = 4.224 Å, b = 4.388 Å, c = 4.864 Å
   Sr (0.000, 0.500, 0.000): 8 O at 2.55 Å
   O (0.500, 0.172, 0.000): 1 O at 1.51 Å, 4 Sr at 2.55 Å

2) I4/mmm, 41.1 Å³ per formula unit, relative energy 0.0 kJ/mol; a = 3.519 Å, c = 6.638 Å
   Sr (0.500, 0.500, 0.500): 10 O at 2.57–2.60 Å
   O (0.500, 0.500, 0.887): 1 O at 1.50 Å, 5 Sr at 2.57–2.60 Å

---

# Crystal structures of SrPd2Bi2 (±0.8 kcal/mol)

A) P2_1/m, 122.6 Å³ per formula unit, relative energy 0.0 kcal/mol; a = 4.878 Å, b = 4.756 Å, c = 10.573 Å, β = 91.9 °
   Sr (0.259, 0.750, 0.261): 9 Pd at 3.23–4.11 Å, 9 Bi at 3.55–3.80 Å, 2 Sr at 4.76 Å
   Bi (0.206, 0.750, 0.619): 5 Pd at 2.67–2.78 Å, 5 Sr at 3.55–3.80 Å
   Bi (0.251, 0.250, 0.003): 4 Pd at 2.76–2.79 Å, 4 Bi at 3.40 Å, 4 Sr at 3.61–3.73 Å
   Pd (0.242, 0.750, 0.871): 5 Bi at 2.67–2.79 Å, 5 Sr at 3.66–4.11 Å
   Pd (0.690, 0.750, 0.500): 4 Bi at 2.71–2.78 Å, 2 Pd at 3.01 Å, 4 Sr at 3.23–3.82 Å

B) P4/nmm, 122.6 Å³ per formula unit, relative energy 0.6 kcal/mol; a = 4.775 Å, c = 10.759 Å; origin choice 2
   Sr (0.750, 0.750, 0.237): 8 Pd at 3.49–3.67 Å, 9 Bi at 3.59–3.88 Å, 4 Sr at 4.77 Å
   Bi (0.750, 0.250, 0.500): 4 Pd at 2.76 Å, 4 Bi at 3.38 Å, 4 Sr at 3.70 Å
   Bi (0.750, 0.750, 0.876): 5 Pd at 2.66–2.73 Å, 5 Sr at 3.59–3.88 Å
   Pd (0.750, 0.250, 0.000): 4 Bi at 2.73 Å, 4 Pd at 3.38 Å, 4 Sr at 3.49 Å
   Pd (0.750, 0.750, 0.629): 5 Bi at 2.66–2.76 Å, 4 Sr at 3.67 Å